Crystal structures of Nd3AlSi5N10O (calculated, machine-learned potential, ±13 kJ/mol)

a) Pc, 245.9 Å³ per formula unit, energy above the lowest 6.8 kJ/mol
   Nd: 7 to 8 N at 2.32–2.93 Å, 0 to 1 O at 2.65–2.78 Å, 0 to 1 Si at 2.78–2.82 Å
   Al: 4 N at 1.83–1.87 Å
   Si: 0 to 1 O at 1.66–1.68 Å, 3 to 4 N at 1.69–1.79 Å, 0 to 1 Nd at 2.78–2.82 Å
   N: 1 to 3 Si at 1.69–1.79 Å, 0 to 1 Al at 1.83–1.87 Å, 1 to 3 Nd at 2.32–2.93 Å
   O: 2 Si at 1.66–1.68 Å, 2 Nd at 2.65–2.78 Å
b) Pba2, 245.5 Å³ per formula unit, energy above the lowest 0.0 kJ/mol
   Nd: 7 to 8 N at 2.33–2.88 Å, 0 to 1 O at 2.71 Å, 0 to 1 Si at 2.78–2.83 Å
   Al: 4 N at 1.83–1.89 Å
   Si: 3 to 4 N at 1.69–1.78 Å, 0 to 1 O at 1.67 Å, 0 to 1 Nd at 2.78–2.83 Å
   N: 1 to 3 Si at 1.69–1.78 Å, 1 to 3 Nd at 2.33–2.88 Å, 0 to 1 Al at 1.83–1.89 Å
   O: 2 Si at 1.67 Å, 2 Nd at 2.71 Å

Crystal structures of NdNi4Al (±0.9 kcal/mol)

A) Cmmm, 86.6 Å³ per formula unit, energy above the lowest 0.0 kcal/mol
   Nd: 14 Ni at 2.81–3.19 Å, 4 Al at 3.24 Å, 6 Nd at 4.03–4.93 Å
   Al: 8 Ni at 2.47 Å, 4 Nd at 3.24 Å
   Ni: 2 Al at 2.47 Å, 7 Ni at 2.48–2.89 Å, 3 Nd at 2.81–2.91 Å
   Ni: 2 Al at 2.47 Å, 6 Ni at 2.48–2.54 Å, 4 Nd at 3.19 Å

B) P-6m2, 87.2 Å³ per formula unit, energy above the lowest 7.5 kcal/mol
   Nd: 15 Ni at 2.95–3.20 Å, 3 Al at 2.95 Å, 2 Nd at 3.87 Å
   Al: 9 Ni at 2.44–2.95 Å, 3 Nd at 2.95 Å
   Ni: 6 Ni at 2.42 Å, 3 Al at 2.95 Å, 3 Nd at 2.95 Å
   Ni: 6 Ni at 2.42–2.59 Å, 2 Al at 2.44 Å, 4 Nd at 3.20 Å

Crystal structures of NdAl (±0.3 kcal/mol)

1) Pm-3m, 49.4 Å³ per formula unit, energy above the lowest 1.1 kcal/mol; a = 3.670 Å
   Nd (0.000, 0.000, 0.000): 8 Al at 3.18 Å, 6 Nd at 3.67 Å
   Al (0.500, 0.500, 0.500): 8 Nd at 3.18 Å
2) Pbcm, 49.1 Å³ per formula unit, energy above the lowest 0.0 kcal/mol; a = 5.929 Å, b = 11.699 Å, c = 5.662 Å
   Nd (0.663, 0.510, 0.750): 8 Al at 3.14–3.44 Å, 9 Nd at 3.29–4.90 Å
   Nd (0.905, 0.834, 0.750): 8 Al at 3.13–3.54 Å, 9 Nd at 3.29–4.94 Å
   Al (0.426, 0.750, 0.500): 4 Al at 2.74–2.83 Å, 8 Nd at 3.32–3.54 Å
   Al (0.163, 0.600, 0.750): 2 Al at 2.74 Å, 8 Nd at 3.13–3.31 Å